Polymorphs of NaSmO2 (computed, ±3 kJ/mol)

1) I4_1/amd, 57.8 Å³ per formula unit, relative energy 0.0 kJ/mol
   Na: 6 O at 2.36–2.96 Å
   Sm: 6 O at 2.34–2.36 Å
   O: 3 Sm at 2.34–2.36 Å, 3 Na at 2.36–2.96 Å

2) R-3m, 58.1 Å³ per formula unit, relative energy 8.6 kJ/mol
   Na: 6 O at 2.55 Å
   Sm: 6 O at 2.34 Å
   O: 3 Sm at 2.34 Å, 3 Na at 2.55 Å